Relaxed crystal structures (calculated, ±3 kJ/mol per atom)

### Li6MnV3P6O24
Space group P1 (No. 1), 80 atoms in the conventional cell
Cell: a = 8.515 Å, b = 8.547 Å, c = 12.010 Å, α = 89.37 °, β = 88.87 °, γ = 89.37 °
Li: neighbours 4 O at 1.89–2.13 Å
Mn: neighbours 6 O at 1.86–2.37 Å
V: neighbours 6 O at 1.89–2.15 Å
P: neighbours 4 O at 1.49–1.55 Å
O: neighbours 1 P at 1.49–1.55 Å, 0 to 2 Li at 1.89–2.13 Å, 0 to 1 V at 1.89–2.15 Å, 0 to 1 Mn at 1.86–2.37 Å
Volume 436.9 Å³ per formula unit, formation energy -10045 kJ/mol

---

### Ba2Co2O5
Space group C2/c (No. 15), 36 atoms in the conventional cell
Cell: a = 16.628 Å, b = 5.822 Å, c = 5.721 Å, β = 109.92 °
Ba ×8 at 0.1305 0.7559 0.8811; neighbours 10 O at 2.62–3.25 Å
Co ×4 at 0.2500 0.7500 0.5000; neighbours 6 O at 1.85–2.24 Å
Co ×4 at 0.0000 0.7934 0.2500; neighbours 4 O at 1.80–1.87 Å
O ×8 at 0.7571 0.0252 0.7341; neighbours 2 Co at 1.85–2.24 Å, 4 Ba at 2.68–2.88 Å
O ×8 at 0.1083 0.6893 0.3562; neighbours 2 Co at 1.80–2.24 Å, 4 Ba at 2.62–3.25 Å
O ×4 at 0.0000 0.0000 0.0000; neighbours 2 Co at 1.87 Å, 4 Ba at 2.86 Å
Volume 130.2 Å³ per formula unit, formation energy -1783 kJ/mol

---

### LiCrP4O12
Space group Pbcn (No. 60), 72 atoms in the conventional cell
Cell: a = 12.537 Å, b = 8.192 Å, c = 9.040 Å
Li ×4 at 0.0000 0.5036 0.7500; neighbours 4 O at 1.88–2.03 Å
Cr ×4 at 0.5000 0.3678 0.7500; neighbours 6 O at 1.95 Å
P ×8 at 0.8495 0.9640 0.4906; neighbours 4 O at 1.49–1.58 Å
P ×8 at 0.8617 0.6779 0.9968; neighbours 4 O at 1.46–1.60 Å
O ×8 at 0.3728 0.3650 0.8753; neighbours 1 P at 1.49 Å, 1 Cr at 1.96 Å
O ×8 at 0.9322 0.9648 0.3720; neighbours 1 P at 1.49 Å, 1 Cr at 1.95 Å
O ×8 at 0.9390 0.3090 0.3702; neighbours 1 P at 1.50 Å, 1 Cr at 1.97 Å, 1 Li at 2.03 Å
O ×8 at 0.1062 0.5889 0.3705; neighbours 1 P at 1.46 Å, 1 Li at 1.88 Å
O ×8 at 0.1790 0.8559 0.4611; neighbours 2 P at 1.58 Å
O ×8 at 0.2422 0.6006 0.5783; neighbours 2 P at 1.57–1.60 Å
Volume 232.1 Å³ per formula unit, formation energy -4317 kJ/mol

---

### Cr3SnS8
Space group R3m (No. 160), 36 atoms in the conventional cell
Cell: a = 6.624 Å, c = 17.869 Å
Cr ×9 at 0.1764 0.8236 0.3338; neighbours 6 S at 2.33–2.38 Å
Sn ×3 at 0.0000 0.0000 0.4973; neighbours 6 S at 2.53 Å
S ×9 at 0.5029 0.4971 0.2553; neighbours 2 Cr at 2.34 Å, 1 Sn at 2.54 Å
S ×9 at 0.8300 0.6599 0.4073; neighbours 2 Cr at 2.38 Å, 1 Sn at 2.53 Å
S ×3 at 0.0000 0.0000 0.2642; neighbours 3 Cr at 2.37 Å
S ×3 at 0.3333 0.6667 0.4166; neighbours 3 Cr at 2.33 Å
Volume 226.4 Å³ per formula unit, formation energy -638 kJ/mol